Relaxed crystal structures (computed, from a machine-learned potential, ±0.05 eV per atom)

CdV2P2O10
Space group P2_1/c (No. 14), 60 atoms in the conventional cell
Cell: a = 5.166 Å, b = 7.925 Å, c = 17.149 Å, β = 92.77 °
V ×4 at 0.9538 0.4671 0.3516; neighbours 6 O at 1.62–2.29 Å
V ×4 at 0.6565 0.8763 0.5683; neighbours 6 O at 1.61–2.27 Å
Cd ×4 at 0.6044 0.2802 0.1826; neighbours 5 O at 2.19–2.53 Å
P ×4 at 0.8341 0.0618 0.3147; neighbours 4 O at 1.52–1.55 Å
P ×4 at 0.8601 0.2324 0.0159; neighbours 4 O at 1.51–1.56 Å
O ×4 at 0.8243 0.3933 0.4499; neighbours 1 P at 1.51 Å, 1 V at 1.93 Å
O ×4 at 0.1714 0.6432 0.4042; neighbours 1 P at 1.56 Å, 1 V at 1.98 Å, 1 Cd at 2.21 Å
O ×4 at 0.1975 0.4784 0.2653; neighbours 1 P at 1.52 Å, 1 V at 1.99 Å
O ×4 at 0.8198 0.2543 0.2997; neighbours 1 P at 1.55 Å, 1 V at 2.01 Å, 1 Cd at 2.26 Å
O ×4 at 0.9137 0.5085 0.1427; neighbours 1 P at 1.52 Å, 1 V at 2.02 Å, 1 Cd at 2.53 Å
O ×4 at 0.7275 0.5923 0.3174; neighbours 1 V at 1.62 Å, 1 Cd at 2.27 Å
O ×4 at 0.6977 0.6960 0.6097; neighbours 2 V at 1.61–2.29 Å
O ×4 at 0.3635 0.8637 0.4879; neighbours 1 P at 1.55 Å, 2 V at 2.00–2.27 Å
O ×4 at 0.4045 0.9911 0.6406; neighbours 1 P at 1.54 Å, 1 V at 2.05 Å, 1 Cd at 2.19 Å
O ×4 at 0.8825 0.8229 0.4841; neighbours 1 P at 1.51 Å, 1 V at 1.95 Å
Volume 175.3 Å³ per formula unit, formation energy -36.54 eV per formula unit

AgCoN
Space group P-6m2 (No. 187), 3 atoms in the conventional cell
Cell: a = 3.921 Å, c = 3.483 Å
Co ×1 at 0.3333 0.6667 0.5000; neighbours 2 N at 1.74 Å
Ag ×1 at 0.6667 0.3333 0.0000; neighbours 3 N at 2.26 Å
N ×1 at 0.3333 0.6667 0.0000; neighbours 2 Co at 1.74 Å, 3 Ag at 2.26 Å
Volume 46.4 Å³ per formula unit, formation energy 2.31 eV per formula unit
Same arrangement of atoms: CaCuN

Ba2AuSi3
Space group P-6m2 (No. 187), 6 atoms in the conventional cell
Cell: a = 4.244 Å, c = 9.919 Å
Ba ×2 at 0.0000 0.0000 0.2482; neighbours 3 Au at 3.47 Å, 9 Si at 3.47–3.50 Å, 8 Ba at 4.24–5.00 Å
Si ×1 at 0.3333 0.6667 0.5000; neighbours 3 Si at 2.45 Å, 6 Ba at 3.50 Å
Si ×1 at 0.6667 0.3333 0.0000; neighbours 3 Au at 2.45 Å, 6 Ba at 3.47 Å
Si ×1 at 0.6667 0.3333 0.5000; neighbours 3 Si at 2.45 Å, 6 Ba at 3.50 Å
Au ×1 at 0.3333 0.6667 0.0000; neighbours 3 Si at 2.45 Å, 6 Ba at 3.47 Å
Volume 154.7 Å³ per formula unit, formation energy -2.75 eV per formula unit

Co5Bi8O20
Space group P1 (No. 1), 33 atoms in the conventional cell
Cell: a = 8.000 Å, b = 8.331 Å, c = 8.853 Å, α = 110.46 °, β = 108.86 °, γ = 104.83 °
Co ×1 at 0.2669 0.8153 0.0569; neighbours 4 O at 1.80–1.91 Å
Co ×1 at 0.0072 0.0292 0.9732; neighbours 5 O at 1.85–2.11 Å
Co ×1 at 0.7015 0.0802 0.3346; neighbours 4 O at 1.80–1.90 Å
Co ×1 at 0.2625 0.9309 0.7293; neighbours 5 O at 1.84–1.97 Å
Co ×1 at 0.7482 0.2369 0.9076; neighbours 5 O at 1.81–1.95 Å
Bi ×1 at 0.1364 0.2797 0.7818; neighbours 5 O at 2.05–2.54 Å
Bi ×1 at 0.5972 0.7935 0.5071; neighbours 6 O at 2.10–2.80 Å
Bi ×1 at 0.5277 0.7362 0.8503; neighbours 7 O at 2.14–2.75 Å
Bi ×1 at 0.1443 0.4014 0.3532; neighbours 6 O at 2.09–2.91 Å
Bi ×1 at 0.8784 0.5509 0.6992; neighbours 6 O at 2.10–2.84 Å
Bi ×1 at 0.5255 0.3531 0.1698; neighbours 4 O at 2.05–2.44 Å
Bi ×1 at 0.4186 0.1840 0.5405; neighbours 7 O at 2.11–2.86 Å
Bi ×1 at 0.9238 0.7614 0.2496; neighbours 5 O at 2.11–2.74 Å
O ×1 at 0.2859 0.3718 0.5947; neighbours 4 Bi at 2.11–2.73 Å
O ×1 at 0.3676 0.5328 0.3058; neighbours 3 Bi at 2.09–2.44 Å
O ×1 at 0.0626 0.9624 0.7778; neighbours 2 Co at 1.84–1.86 Å, 1 Bi at 2.54 Å
O ×1 at 0.1853 0.1578 0.2159; neighbours 1 Co at 1.85 Å, 2 Bi at 2.14–2.77 Å
O ×1 at 0.6446 0.6349 0.6499; neighbours 3 Bi at 2.13–2.27 Å
O ×1 at 0.4577 0.9054 0.2807; neighbours 2 Co at 1.80–1.90 Å, 2 Bi at 2.55–2.81 Å
O ×1 at 0.2094 0.5776 0.8835; neighbours 1 Co at 1.86 Å, 3 Bi at 2.16–2.71 Å
O ×1 at 0.3267 0.7338 0.6199; neighbours 1 Co at 1.88 Å, 3 Bi at 2.14–2.67 Å
O ×1 at 0.8622 0.1803 0.5804; neighbours 1 Co at 1.86 Å, 2 Bi at 2.05–2.84 Å
O ×1 at 0.7358 0.9945 0.8817; neighbours 2 Co at 1.92–1.96 Å, 2 Bi at 2.22–2.80 Å
O ×1 at 0.3965 0.9463 0.9597; neighbours 2 Co at 1.91 Å, 1 Bi at 2.35 Å
O ×1 at 0.6480 0.2930 0.3739; neighbours 1 Co at 1.87 Å, 3 Bi at 2.05–2.86 Å
O ×1 at 0.1526 0.9569 0.5100; neighbours 1 Co at 1.97 Å, 2 Bi at 2.11–2.32 Å
O ×1 at 0.0048 0.2794 0.9670; neighbours 2 Co at 1.85–2.11 Å, 2 Bi at 2.22–2.91 Å
O ×1 at 0.4772 0.1494 0.7896; neighbours 2 Co at 1.88–1.92 Å, 1 Bi at 2.24 Å
O ×1 at 0.7871 0.3855 0.1324; neighbours 1 Co at 1.81 Å, 3 Bi at 2.19–2.83 Å
O ×1 at 0.7260 0.6571 0.3471; neighbours 3 Bi at 2.17–2.23 Å
O ×1 at 0.7225 0.3924 0.7875; neighbours 1 Co at 1.95 Å, 2 Bi at 2.10–2.34 Å
O ×1 at 0.0103 0.7879 0.9811; neighbours 2 Co at 1.86–2.04 Å, 2 Bi at 2.24–2.74 Å
O ×1 at 0.7992 0.9476 0.2083; neighbours 1 Co at 1.80 Å, 2 Bi at 2.12–2.75 Å
Volume 475.7 Å³ per formula unit, formation energy -34.71 eV per formula unit

Relaxed crystal structure (±1.2 kcal/mol per atom)

Tb2CrGe4
Space group Amm2 (No. 38), 14 atoms in the conventional cell
Cell: a = 4.225 Å, b = 4.276 Å, c = 15.412 Å
Tb ×2 at 0.5000 0.5000 0.0985
Tb ×2 at 0.0000 0.0000 0.3961
Cr ×2 at 0.5000 0.5000 0.2972
Ge ×2 at 0.5000 0.5000 0.4517
Ge ×2 at 0.0000 0.0000 0.0621
Ge ×2 at 0.5000 0.0000 0.2373
Ge ×2 at 0.0000 0.5000 0.2423
Volume 139.2 Å³ per formula unit, formation energy -87 kcal/mol